Crystal structures (computed, ±0.05 eV per atom)

Mg6VSn
Space group Amm2 (No. 38), 16 atoms in the conventional cell
Cell: a = 4.977 Å, b = 6.271 Å, c = 10.752 Å
Mg ×4 at 0.5000 0.2459 0.0812
Mg ×2 at 0.5000 0.5000 0.8346
Mg ×4 at 0.0000 0.2434 0.9151
Mg ×2 at 0.0000 0.5000 0.6692
V ×2 at 0.5000 0.5000 0.3312
Sn ×2 at 0.0000 0.5000 0.1729
Volume 167.8 Å³ per formula unit, formation energy 0.55 eV per formula unit

ZnTiN2
Space group Pna2_1 (No. 33), 16 atoms in the conventional cell
Cell: a = 5.676 Å, b = 6.556 Å, c = 5.169 Å
Ti ×4 at 0.0827 0.6260 0.9955
Zn ×4 at 0.0867 0.1235 0.9952
N ×4 at 0.0912 0.1360 0.3936
N ×4 at 0.0699 0.6138 0.3667
Volume 48.1 Å³ per formula unit, formation energy −3.63 eV per formula unit